Crystal structures (computed, ±3 kJ/mol per atom)

### Li2Cr3Si4O12
Space group Pnma (No. 62), 84 atoms in the conventional cell
Cell: a = 7.508 Å, b = 10.068 Å, c = 13.672 Å
Li ×4 at 0.0377 0.7500 0.6402; neighbours 6 O at 2.00–2.40 Å
Li ×4 at 0.2376 0.7500 0.9981; neighbours 4 O at 2.04–2.16 Å
Cr ×4 at 0.0000 0.0000 0.5000; neighbours 4 O at 2.00–2.02 Å
Cr ×4 at 0.2381 0.7500 0.2156; neighbours 4 O at 1.96–2.01 Å
Cr ×4 at 0.2420 0.2500 0.9342; neighbours 4 O at 1.97–1.99 Å
Si ×8 at 0.1823 0.0384 0.1218; neighbours 4 O at 1.60–1.65 Å
Si ×8 at 0.2182 0.5411 0.8338; neighbours 4 O at 1.60–1.64 Å
O ×8 at 0.0255 0.5820 0.8794; neighbours 2 Si at 1.62 Å
O ×8 at 0.1337 0.1090 0.4018; neighbours 1 Si at 1.60 Å, 2 Li at 2.00–2.16 Å, 1 Cr at 2.00 Å
O ×8 at 0.2154 0.8822 0.1107; neighbours 1 Si at 1.60 Å, 1 Cr at 1.96 Å, 1 Li at 2.04 Å
O ×8 at 0.2143 0.6128 0.5338; neighbours 1 Si at 1.62 Å, 2 Cr at 1.97–2.02 Å, 1 Li at 2.40 Å
O ×8 at 0.2371 0.1189 0.8257; neighbours 1 Si at 1.62 Å, 2 Cr at 1.99–2.01 Å
O ×8 at 0.2266 0.5984 0.7219; neighbours 2 Si at 1.64 Å, 1 Li at 2.36 Å
Volume 258.4 Å³ per formula unit, formation energy -5477 kJ/mol

### Li2CrSi7O16
Space group P1 (No. 1), 26 atoms in the conventional cell
Cell: a = 6.947 Å, b = 7.125 Å, c = 7.592 Å, α = 99.38 °, β = 114.86 °, γ = 92.06 °
Li ×1 at 0.0163 0.6224 0.3762; neighbours 4 O at 2.01–2.34 Å
Li ×1 at 0.3390 0.5297 0.0044; neighbours 3 O at 1.84–1.94 Å
Cr ×1 at 0.6349 0.2023 0.1560; neighbours 2 O at 1.92–1.99 Å, 1 Si at 2.37 Å
Si ×1 at 0.9721 0.0830 0.2612; neighbours 4 O at 1.67–1.82 Å, 1 Cr at 2.37 Å
Si ×1 at 0.4959 0.8394 0.9085; neighbours 5 O at 1.64–1.79 Å
Si ×1 at 0.4327 0.4435 0.6405; neighbours 3 O at 1.62–1.68 Å, 1 Si at 2.31 Å
Si ×1 at 0.3300 0.8817 0.2576; neighbours 3 O at 1.61–1.67 Å, 1 Si at 2.39 Å
Si ×1 at 0.5156 0.5541 0.4085; neighbours 3 O at 1.60–1.73 Å, 1 Si at 2.31 Å
Si ×1 at 0.5407 0.0430 0.5919; neighbours 3 O at 1.60–1.68 Å, 1 Si at 2.39 Å
Si ×1 at 0.0491 0.9636 0.6648; neighbours 4 O at 1.60–1.69 Å
O ×1 at 0.4686 0.5996 0.8385; neighbours 2 Si at 1.64–1.68 Å, 1 Li at 1.94 Å
O ×1 at 0.1101 0.9700 0.1495; neighbours 2 Si at 1.61–1.67 Å
O ×1 at 0.1908 0.2771 0.3654; neighbours 1 O at 1.50 Å, 1 Si at 1.82 Å
O ×1 at 0.5588 0.8785 0.7167; neighbours 2 Si at 1.60–1.75 Å
O ×1 at 0.7612 0.1015 0.5641; neighbours 1 O at 1.50 Å, 1 Si at 1.68 Å
O ×1 at 0.1641 0.4188 0.5200; neighbours 1 O at 1.50 Å, 1 Si at 1.68 Å, 1 Li at 2.01 Å
O ×1 at 0.7241 0.9507 0.0822; neighbours 2 Si at 1.64–1.79 Å, 1 Cr at 1.99 Å
O ×1 at 0.3017 0.6762 0.3289; neighbours 2 Si at 1.67 Å, 1 Li at 2.19 Å
O ×1 at 0.5094 0.2452 0.7121; neighbours 2 Si at 1.62–1.65 Å
O ×1 at 0.2871 0.9659 0.8294; neighbours 2 Si at 1.60–1.68 Å
O ×1 at 0.0465 0.9575 0.4504; neighbours 2 Si at 1.61–1.72 Å, 1 Li at 2.34 Å
O ×1 at 0.7563 0.6774 0.4546; neighbours 1 O at 1.47 Å, 1 Si at 1.73 Å, 1 Li at 2.16 Å
O ×1 at 0.4174 0.7993 0.0976; neighbours 2 Si at 1.61–1.79 Å, 1 Li at 1.91 Å
O ×1 at 0.9220 0.7531 0.6555; neighbours 1 O at 1.47 Å, 1 Si at 1.69 Å
O ×1 at 0.9629 0.1531 0.7534; neighbours 1 O at 1.50 Å, 1 Si at 1.65 Å
O ×1 at 0.4928 0.4135 0.2124; neighbours 1 Si at 1.60 Å, 1 Li at 1.84 Å, 1 Cr at 1.92 Å
Volume 334.1 Å³ per formula unit, formation energy -5114 kJ/mol